## Ba2EuCrO6 polymorphs (calculated, machine-learned potential, ±7 meV/atom)

a) P4_2/mnm, 141.3 Å³ per formula unit, relative energy 0 meV/atom
   Ba: 12 O at 2.92–2.94 Å
   Eu: 6 O at 2.21–2.32 Å
   Cr: 6 O at 1.80–1.93 Å
   O: 1 Cr at 1.93 Å, 1 Eu at 2.23 Å, 4 Ba at 2.92 Å
   O: 1 Cr at 1.80 Å, 1 Eu at 2.32 Å, 4 Ba at 2.94 Å
   O: 1 Cr at 1.91 Å, 1 Eu at 2.21 Å, 4 Ba at 2.93 Å
b) Fm-3m, 140.8 Å³ per formula unit, relative energy 3 meV/atom
   Ba: 12 O at 2.93 Å
   Eu: 6 O at 2.25 Å
   Cr: 6 O at 1.88 Å
   O: 1 Cr at 1.88 Å, 1 Eu at 2.25 Å, 4 Ba at 2.93 Å


## Ba2Fe2O5 polymorphs (±6 kJ/mol)

A) P4/mmm, 126.6 Å³ per formula unit, relative energy 45.8 kJ/mol
   Ba: 8 to 12 O at 2.71–2.95 Å
   Fe: 5 O at 1.88–2.00 Å
   O: 2 Fe at 1.88–2.00 Å, 4 Ba at 2.71–2.95 Å

B) Imma, 130.0 Å³ per formula unit, relative energy 27.9 kJ/mol
   Ba: 10 O at 2.62–3.25 Å
   Fe: 4 to 6 O at 1.85–2.16 Å
   O: 2 Fe at 1.85–2.16 Å, 4 Ba at 2.62–3.25 Å

C) P2_1/c, 133.3 Å³ per formula unit, relative energy 0.0 kJ/mol
   Ba: 8 to 12 O at 2.53–3.35 Å
   Fe: 4 to 6 O at 1.80–2.19 Å
   O: 1 to 2 Fe at 1.80–2.19 Å, 3 to 4 Ba at 2.53–3.35 Å